Crystal structures of Mg6GaC (computed, machine-learned potential, ±1.2 kcal/mol)

1) P1, 159.8 Å³ per formula unit, relative energy 0.0 kcal/mol; a = 5.449 Å, b = 5.513 Å, c = 5.984 Å, α = 84.3 °, β = 63.7 °, γ = 83.2 °
   Mg (0.798, 0.240, 0.226): 1 C at 2.15 Å, 1 Ga at 2.84 Å, 9 Mg at 2.96–3.23 Å
   Mg (0.693, 0.148, 0.778): 1 C at 2.22 Å, 2 Ga at 2.85–3.11 Å, 8 Mg at 2.98–3.37 Å
   Mg (0.247, 0.046, 0.360): 1 C at 2.20 Å, 2 Ga at 2.89–3.22 Å, 9 Mg at 2.93–3.43 Å
   Mg (0.307, 0.546, 0.138): 1 C at 2.22 Å, 1 Ga at 2.76 Å, 8 Mg at 2.93–3.29 Å
   Mg (0.099, 0.502, 0.706): 1 C at 2.16 Å, 2 Ga at 2.87–3.21 Å, 8 Mg at 2.98–3.43 Å
   Mg (0.690, 0.701, 0.481): 1 C at 2.15 Å, 1 Ga at 2.88 Å, 8 Mg at 2.96–3.37 Å
   Ga (0.206, 0.939, 0.859): 9 Mg at 2.76–3.22 Å
   C (0.960, 0.377, 0.453): 6 Mg at 2.15–2.22 Å
2) Amm2, 148.5 Å³ per formula unit, relative energy 26.2 kcal/mol; a = 3.561 Å, b = 8.511 Å, c = 9.803 Å
   Mg (0.000, 0.258, 0.643): 1 C at 2.39 Å, 8 Mg at 2.74–3.21 Å, 2 Ga at 3.22–3.27 Å
   Mg (0.500, 0.167, 0.383): 2 C at 2.55 Å, 8 Mg at 2.84–3.49 Å
   Mg (0.500, 0.000, 0.676): 2 Ga at 2.76 Å, 8 Mg at 2.84–3.49 Å
   Mg (0.500, 0.000, 0.116): 2 C at 2.31 Å, 6 Mg at 2.74–2.97 Å, 2 Ga at 2.84 Å
   Ga (0.000, 0.000, 0.891): 8 Mg at 2.76–3.27 Å
   C (0.000, 0.000, 0.266): 8 Mg at 2.31–2.55 Å